# Relaxed crystal structure (computed, from a machine-learned potential, ±0.05 eV per atom)

Y7Rh3
Space group P6_3mc (No. 186), 20 atoms in the conventional cell
Cell: a = 9.770 Å, c = 6.163 Å
Y ×2 at 0.3333 0.6667 0.4586; neighbours 3 Rh at 2.78 Å, 12 Y at 3.54–3.80 Å
Y ×6 at 0.1232 0.2464 0.2525; neighbours 4 Rh at 2.86–3.71 Å, 11 Y at 3.61–3.78 Å
Y ×6 at 0.5422 0.0845 0.4460; neighbours 4 Rh at 2.81–3.45 Å, 11 Y at 3.40–3.80 Å
Rh ×6 at 0.8102 0.6204 0.1795; neighbours 9 Y at 2.78–3.71 Å
Volume 254.7 Å³ per formula unit, formation energy −5.62 eV per formula unit